# Crystal structures of La3NdGa4O12 (computed, from a machine-learned potential, ±3 kcal/mol)

A) Pm, 231.9 Å³ per formula unit, energy above the lowest 0.0 kcal/mol
   La: 12 O at 2.40–3.25 Å
   Nd: 12 O at 2.36–3.22 Å
   Ga: 6 O at 1.96–1.98 Å
   O: 2 Ga at 1.96–1.98 Å, 2 to 4 La at 2.40–3.25 Å, 0 to 2 Nd at 2.36–3.22 Å

B) C2, 230.8 Å³ per formula unit, energy above the lowest 1.6 kcal/mol
   La: 12 O at 2.38–3.12 Å
   Nd: 12 O at 2.34–3.16 Å
   Ga: 6 O at 1.96–1.98 Å
   O: 2 Ga at 1.96–1.98 Å, 0 to 2 Nd at 2.34–3.16 Å, 2 to 4 La at 2.38–3.12 Å

* * *

# Crystal structures of NdNiGa3 (±3 kJ/mol)

1) I-4m2, 88.3 Å³ per formula unit, energy above the lowest 32.1 kJ/mol
   Nd: 14 Ga at 3.15–4.02 Å, 4 Ni at 3.33 Å, 4 Nd at 4.10 Å
   Ga: 3 Ga at 2.47 Å, 2 Ni at 2.47 Å, 5 Nd at 3.15–4.02 Å
   Ga: 4 Ga at 2.47 Å, 4 Ni at 2.90 Å, 4 Nd at 3.33 Å
   Ni: 8 Ga at 2.47–2.90 Å, 4 Nd at 3.33 Å

2) I4mm, 89.1 Å³ per formula unit, energy above the lowest 0.0 kJ/mol
   Nd: 12 Ga at 3.09–3.30 Å, 5 Ni at 3.28–3.67 Å, 4 Nd at 4.18 Å
   Ga: 2 Ni at 2.37 Å, 6 Ga at 2.68–2.96 Å, 4 Nd at 3.29–3.30 Å
   Ga: 1 Ni at 2.30 Å, 4 Ga at 2.68 Å, 4 Nd at 3.09 Å
   Ni: 5 Ga at 2.30–2.37 Å, 5 Nd at 3.28–3.67 Å

* * *

# Crystal structures of Nd2Al3Ga (±7 meV/atom)

a) R-3m, 124.8 Å³ per formula unit, relative energy 2 meV/atom
   Nd: 3 Ga at 3.28 Å, 9 Al at 3.28–3.31 Å, 4 Nd at 3.43–3.45 Å
   Al: 4 Al at 2.79 Å, 2 Ga at 2.82 Å, 6 Nd at 3.28–3.31 Å
   Ga: 6 Al at 2.82 Å, 6 Nd at 3.28 Å
b) Pmm2, 131.1 Å³ per formula unit, relative energy 0 meV/atom
   Nd: 2 Ga at 3.19 Å, 10 Al at 3.20–3.22 Å, 8 Nd at 3.72–4.54 Å
   Nd: 8 Al at 3.18–3.21 Å, 4 Ga at 3.19 Å, 8 Nd at 3.72–4.54 Å
   Al: 3 Al at 2.61 Å, 6 Nd at 3.21 Å
   Al: 2 Ga at 2.60 Å, 1 Al at 2.62 Å, 6 Nd at 3.18 Å
   Al: 1 Ga at 2.59 Å, 2 Al at 2.61 Å, 6 Nd at 3.20–3.22 Å
   Ga: 3 Al at 2.59 Å, 6 Nd at 3.19 Å

* * *

# NdA2Ge2 in I4/mmm (No. 139): A = Ni, Pd and Pt (±5 kJ/mol per atom)

compound  a (Å)  c (Å)   volume per formula unit (Å³)  A–Ge distance (Å)  energy of formation (kJ/mol)
NdNi2Ge2  4.088  9.854   82.3                          2.36               -377
NdPd2Ge2  4.248  10.133  91.4                          2.49               -446
NdPt2Ge2  4.280  10.076  92.3                          2.50               -433

* * *

# Relaxed crystal structure (±0.03 eV per atom)

### CuNd2Ge2O8
Space group Cm (No. 8), 52 atoms in the conventional cell
Cell: a = 9.703 Å, b = 15.306 Å, c = 5.130 Å, β = 121.33 °
Nd ×4 at 0.2400 0.8794 0.7104; neighbours 8 O at 2.33–2.76 Å
Nd ×4 at 0.2449 0.6198 0.2073; neighbours 8 O at 2.29–2.81 Å
Cu ×4 at 0.0322 0.7928 0.0096; neighbours 5 O at 1.88–2.46 Å
Ge ×2 at 0.4991 0.5000 0.0041; neighbours 4 O at 1.76 Å
Ge ×4 at 0.9840 0.7098 0.4661; neighbours 5 O at 1.76–1.96 Å
Ge ×2 at 0.4957 0.0000 0.4167; neighbours 4 O at 1.75–1.78 Å
O ×4 at 0.6497 0.7595 0.8290; neighbours 1 Ge at 1.78 Å, 1 Cu at 1.97 Å, 2 Nd at 2.48 Å
O ×2 at 0.1654 0.5000 0.3807; neighbours 1 Ge at 1.75 Å, 2 Nd at 2.34 Å
O ×2 at 0.8295 0.5000 0.0441; neighbours 1 Ge at 1.75 Å, 2 Nd at 2.36 Å
O ×2 at 0.8294 0.0000 0.0439; neighbours 1 Ge at 1.76 Å, 2 Nd at 2.34 Å
O ×4 at 0.4882 0.6747 0.3118; neighbours 1 Cu at 1.88 Å, 1 Ge at 1.95 Å, 2 Nd at 2.29–2.37 Å
O ×4 at 0.4959 0.9076 0.6271; neighbours 2 Ge at 1.78–1.96 Å, 2 Nd at 2.72–2.76 Å
O ×4 at 0.0038 0.9065 0.8057; neighbours 1 Ge at 1.77 Å, 1 Cu at 1.97 Å, 2 Nd at 2.61–2.81 Å
O ×4 at 0.4948 0.8285 0.1493; neighbours 1 Ge at 1.78 Å, 1 Cu at 2.09 Å, 2 Nd at 2.42–2.45 Å
O ×2 at 0.6617 0.5000 0.3855; neighbours 1 Ge at 1.76 Å, 2 Nd at 2.33 Å
O ×4 at 0.8035 0.7324 0.4551; neighbours 1 Ge at 1.76 Å, 2 Nd at 2.42–2.51 Å, 1 Cu at 2.46 Å
Volume 162.7 Å³ per formula unit, formation energy -33.99 eV per formula unit

* * *

# Crystal structures of Nd2GeO5 (±1.2 kcal/mol)

A) P2_1/c, 119.1 Å³ per formula unit, energy above the lowest 91.6 kcal/mol
   Nd: 7 O at 2.36–2.60 Å
   Nd: 8 O at 2.31–2.60 Å
   Ge: 3 O at 1.84–1.96 Å
   O: 4 Nd at 2.31–2.41 Å
   O: 1 O at 1.51 Å, 3 Nd at 2.46–2.57 Å
   O: 1 Ge at 1.84 Å, 3 Nd at 2.42–2.60 Å
   O: 1 Ge at 1.86 Å, 3 Nd at 2.31–2.46 Å
   O: 1 O at 1.51 Å, 1 Ge at 1.96 Å, 2 Nd at 2.37–2.60 Å
B) P2_1/c, 113.0 Å³ per formula unit, energy above the lowest 0.0 kcal/mol
   Nd: 8 O at 2.33–2.66 Å
   Nd: 7 O at 2.30–2.58 Å
   Ge: 4 O at 1.71–1.78 Å
   O: 1 Ge at 1.78 Å, 3 Nd at 2.33–2.53 Å
   O: 1 Ge at 1.75 Å, 3 Nd at 2.42–2.66 Å
   O: 1 Ge at 1.77 Å, 3 Nd at 2.44–2.58 Å
   O: 1 Ge at 1.71 Å, 2 Nd at 2.44–2.54 Å
   O: 4 Nd at 2.30–2.42 Å

* * *

# Relaxed crystal structures (±0.05 eV per atom)

### Nd5Ge3
Space group P6_3/mcm (No. 193), 16 atoms in the conventional cell
Cell: a = 8.742 Å, c = 6.549 Å
Nd ×6 at 0.0000 0.7510 0.7500; neighbours 5 Ge at 3.00–3.50 Å, 10 Nd at 3.72–3.93 Å
Nd ×4 at 0.3333 0.6667 0.5000; neighbours 6 Ge at 3.15 Å, 8 Nd at 3.27–3.72 Å
Ge ×6 at 0.3920 0.0000 0.7500; neighbours 9 Nd at 3.00–3.50 Å
Volume 216.7 Å³ per formula unit, formation energy -6.62 eV per formula unit
Same arrangement of atoms: Nd5Sn3, Tm5Pt3, Ce5Sn3, Lu5Pt3

---

### Nd2Ge3
Space group Imm2 (No. 44), 10 atoms in the conventional cell
Cell: a = 4.051 Å, b = 4.142 Å, c = 14.168 Å
Nd ×2 at 0.0000 0.0000 0.2512; neighbours 8 Ge at 3.00–3.19 Å, 8 Nd at 4.05–4.14 Å
Nd ×2 at 0.0000 0.5000 0.0003; neighbours 10 Ge at 3.10–3.33 Å, 8 Nd at 4.05–4.14 Å
Ge ×2 at 0.5000 0.0000 0.0950; neighbours 1 Ge at 2.45 Å, 6 Nd at 3.00–3.19 Å
Ge ×2 at 0.5000 0.5000 0.3163; neighbours 2 Ge at 2.52 Å, 6 Nd at 3.04–3.33 Å
Ge ×2 at 0.0000 0.5000 0.4224; neighbours 3 Ge at 2.45–2.52 Å, 6 Nd at 3.10–3.19 Å
Volume 118.9 Å³ per formula unit, formation energy -3.92 eV per formula unit

---

### Nd3Ge5
Space group Fdd2 (No. 43), 64 atoms in the conventional cell
Cell: a = 5.872 Å, b = 17.584 Å, c = 13.980 Å
Nd ×16 at 0.4963 0.1685 0.9954; neighbours 10 Ge at 3.01–3.42 Å, 8 Nd at 3.99–4.19 Å
Nd ×8 at 0.7500 0.2500 0.7514; neighbours 10 Ge at 3.04–3.39 Å, 8 Nd at 3.99–4.19 Å
Ge ×16 at 0.0126 0.1629 0.9145; neighbours 3 Ge at 2.52–2.59 Å, 6 Nd at 3.06–3.24 Å
Ge ×16 at 0.4619 0.1784 0.5925; neighbours 2 Ge at 2.52–2.59 Å, 6 Nd at 3.01–3.42 Å
Ge ×8 at 0.5000 0.5000 0.5569; neighbours 2 Ge at 2.56 Å, 6 Nd at 3.04–3.33 Å
Volume 180.4 Å³ per formula unit, formation energy -6.81 eV per formula unit

* * *

# Relaxed crystal structure

Nd2NiGe6
Space group Amm2 (No. 38), 18 atoms in the conventional cell
Cell: a = 4.080 Å, b = 4.013 Å, c = 21.630 Å
Nd ×2 at 0.0000 0.5000 0.7213; neighbours 10 Ge at 3.03–3.24 Å, 6 Nd at 4.01–4.12 Å
Nd ×2 at 0.0000 0.0000 0.8879; neighbours 10 Ge at 3.06–3.31 Å, 4 Ni at 3.12 Å, 6 Nd at 4.01–4.12 Å
Ni ×2 at 0.5000 0.5000 0.9456; neighbours 5 Ge at 2.33–2.36 Å, 4 Nd at 3.12 Å
Ge ×2 at 0.0000 0.0000 0.5009; neighbours 2 Ni at 2.36 Å, 5 Ge at 2.46–2.86 Å, 2 Nd at 3.16 Å
Ge ×2 at 0.0000 0.0000 0.6148; neighbours 5 Ge at 2.46–2.86 Å, 2 Nd at 3.06 Å
Ge ×2 at 0.5000 0.5000 0.5014; neighbours 2 Ni at 2.34 Å, 5 Ge at 2.47–2.86 Å, 2 Nd at 3.19 Å
Ge ×2 at 0.5000 0.5000 0.6157; neighbours 5 Ge at 2.47–2.86 Å, 2 Nd at 3.06 Å
Ge ×2 at 0.5000 0.5000 0.8379; neighbours 1 Ni at 2.33 Å, 2 Ge at 2.52 Å, 6 Nd at 3.06–3.24 Å
Ge ×2 at 0.5000 0.0000 0.7674; neighbours 2 Ge at 2.52 Å, 6 Nd at 3.03–3.31 Å
Volume 177.1 Å³ per formula unit, formation energy -5.43 eV per formula unit

* * *

# Crystal structures of LiNd2H6O6 (±2 kcal/mol)

1) Pm, 192.2 Å³ per formula unit, energy above the lowest 11.3 kcal/mol
   Li: 3 O at 1.84–2.10 Å
   Nd: 7 O at 2.22–2.48 Å
   H: 1 O at 0.97 Å
   O: 1 H at 0.97 Å, 1 to 3 Nd at 2.22–2.48 Å, 0 to 2 Li at 1.84–2.10 Å
2) P1, 138.8 Å³ per formula unit, energy above the lowest 8.5 kcal/mol
   Li: 3 O at 1.87–2.05 Å
   Nd: 9 O at 2.44–2.84 Å
   H: 1 O at 0.97 Å
   O: 1 H at 0.97 Å, 0 to 1 Li at 1.87–2.05 Å, 3 Nd at 2.44–2.84 Å
3) Pm, 178.5 Å³ per formula unit, energy above the lowest 0.0 kcal/mol
   Li: 3 O at 1.85–2.16 Å
   Nd: 8 O at 2.41–2.58 Å
   H: 1 O at 0.97 Å
   O: 1 H at 0.97 Å, 2 to 3 Nd at 2.41–2.58 Å, 0 to 2 Li at 1.85–2.16 Å

* * *

# Crystal structures of NdH12N3O15 (±7 meV/atom)

1) P-1, 305.4 Å³ per formula unit, energy above the lowest 0 meV/atom
   Nd: 10 O at 2.41–2.70 Å
   H: 1 O at 0.96–0.98 Å
   N: 3 O at 1.22–1.28 Å
   O: 0 to 2 H at 0.96–0.98 Å, 0 to 1 Nd at 2.41–2.70 Å, 0 to 1 N at 1.22–1.28 Å
2) P1, 346.3 Å³ per formula unit, energy above the lowest 144 meV/atom
   Nd: 7 to 8 O at 2.18–2.65 Å
   H: 1 O at 0.96–1.02 Å
   N: 2 to 3 O at 1.15–1.49 Å
   O: 0 to 2 H at 0.96–1.02 Å, 0 to 1 Nd at 2.18–2.65 Å, 0 to 1 N at 1.15–1.49 Å, 0 to 1 O at 1.21 Å